# Relaxed crystal structures (calculated, ±5 kJ/mol per atom)

Ba3Ga3NbSi2O14
Space group P321 (No. 150), 23 atoms in the conventional cell
Cell: a = 8.489 Å, c = 5.171 Å
Ba ×3 at 0.5695 0.5695 0.0000; neighbours 8 O at 2.66–2.99 Å
Nb ×1 at 0.0000 0.0000 0.0000; neighbours 6 O at 1.98 Å
Ga ×3 at 0.2557 0.2557 0.5000; neighbours 4 O at 1.82–1.86 Å
Si ×2 at 0.6667 0.3333 0.5211; neighbours 4 O at 1.59–1.64 Å
O ×6 at 0.1053 0.2172 0.7735; neighbours 1 Ga at 1.82 Å, 1 Nb at 1.98 Å, 1 Ba at 2.66 Å
O ×6 at 0.2985 0.4741 0.3526; neighbours 1 Si at 1.64 Å, 1 Ga at 1.86 Å, 2 Ba at 2.72–2.99 Å
O ×2 at 0.3333 0.6667 0.7865; neighbours 1 Si at 1.59 Å, 3 Ba at 2.75 Å
Volume 322.7 Å³ per formula unit, formation energy -6661 kJ/mol

---

MgTa2N3
Space group Immm (No. 71), 12 atoms in the conventional cell
Cell: a = 3.058 Å, b = 4.297 Å, c = 9.320 Å
Mg ×2 at 0.5000 0.5000 0.0000; neighbours 6 N at 2.14 Å
Ta ×4 at 0.0000 0.0000 0.1675; neighbours 6 N at 2.15–2.22 Å
N ×2 at 0.0000 0.5000 0.5000; neighbours 2 Mg at 2.15 Å, 4 Ta at 2.19 Å
N ×4 at 0.0000 0.5000 0.1605; neighbours 2 Mg at 2.14 Å, 4 Ta at 2.15–2.22 Å
Volume 61.2 Å³ per formula unit, formation energy -678 kJ/mol

---

Er3Cu4Sn4
Space group C2/m (No. 12), 22 atoms in the conventional cell
Cell: a = 15.974 Å, b = 4.383 Å, c = 6.876 Å, β = 115.13 °
Er ×2 at 0.0000 0.0000 0.5000; neighbours 6 Sn at 3.00–3.12 Å, 8 Cu at 3.48–3.63 Å, 6 Er at 3.87–4.38 Å
Er ×4 at 0.3688 0.5000 0.8614; neighbours 6 Cu at 3.08–3.20 Å, 8 Sn at 3.11–3.75 Å, 5 Er at 3.80–4.38 Å
Cu ×4 at 0.1649 0.5000 0.4795; neighbours 4 Sn at 2.58–2.71 Å, 1 Cu at 2.61 Å, 5 Er at 3.08–3.48 Å
Cu ×4 at 0.1774 0.5000 0.8703; neighbours 4 Sn at 2.59–2.67 Å, 3 Cu at 2.61–3.14 Å, 5 Er at 3.08–3.63 Å
Sn ×4 at 0.2840 0.5000 0.2928; neighbours 6 Cu at 2.61–2.71 Å, 5 Er at 3.11–3.75 Å
Sn ×4 at 0.4950 0.0000 0.1973; neighbours 2 Cu at 2.58 Å, 1 Sn at 2.78 Å, 6 Er at 3.00–3.23 Å
Volume 217.9 Å³ per formula unit, formation energy -664 kJ/mol

---

ZnNiTiP2O9
Space group P2_1/c (No. 14), 56 atoms in the conventional cell
Cell: a = 6.125 Å, b = 7.498 Å, c = 13.908 Å, β = 92.61 °
Ti ×4 at 0.2337 0.3536 0.8886; neighbours 6 O at 1.71–2.31 Å
Zn ×4 at 0.2224 0.8154 0.7900; neighbours 4 O at 1.97–2.16 Å
Ni ×2 at 0.0000 0.0000 0.0000; neighbours 6 O at 2.00–2.07 Å
Ni ×2 at 0.5000 0.5000 0.5000; neighbours 6 O at 1.96–2.16 Å
P ×4 at 0.7483 0.3498 0.9364; neighbours 4 O at 1.51–1.56 Å
P ×4 at 0.2637 0.3970 0.6967; neighbours 4 O at 1.54 Å
O ×4 at 0.5204 0.6078 0.3567; neighbours 1 P at 1.55 Å, 1 Zn at 2.09 Å, 1 Ni at 2.16 Å
O ×4 at 0.0460 0.3852 0.6352; neighbours 1 P at 1.55 Å, 1 Zn at 2.05 Å, 1 Ni at 2.07 Å
O ×4 at 0.7411 0.3478 0.4624; neighbours 1 P at 1.53 Å, 2 Ni at 1.96–2.00 Å
O ×4 at 0.2426 0.1637 0.9574; neighbours 1 Ti at 1.71 Å, 2 Ni at 2.04–2.06 Å
O ×4 at 0.2625 0.2356 0.7655; neighbours 1 P at 1.54 Å, 1 Ti at 1.94 Å
O ×4 at 0.9085 0.1297 0.3534; neighbours 1 P at 1.56 Å, 1 Ti at 2.03 Å, 1 Zn at 2.16 Å
O ×4 at 0.4667 0.9173 0.6061; neighbours 1 P at 1.51 Å, 1 Ti at 1.89 Å
O ×4 at 0.2510 0.9419 0.2654; neighbours 1 P at 1.54 Å, 1 Zn at 1.97 Å, 1 Ti at 2.31 Å
O ×4 at 0.1824 0.9487 0.4731; neighbours 1 P at 1.51 Å, 1 Ti at 1.93 Å
Volume 159.5 Å³ per formula unit, formation energy -3303 kJ/mol

---

RbTlBr3
Space group R-3 (No. 148), 30 atoms in the conventional cell
Cell: a = 8.298 Å, c = 18.267 Å
Rb ×6 at 0.3333 0.6667 0.9076; neighbours 9 Br at 3.42–4.27 Å
Tl ×3 at 0.3333 0.6667 0.6667; neighbours 6 Br at 2.72 Å
Tl ×3 at 0.3333 0.6667 0.1667; neighbours 6 Br at 3.16 Å
Br ×18 at 0.6103 0.5700 0.2484; neighbours 2 Tl at 2.72–3.16 Å, 3 Rb at 3.42–4.27 Å
Volume 181.5 Å³ per formula unit, formation energy -577 kJ/mol

---

NaMnO2
Space group C2/m (No. 12), 8 atoms in the conventional cell
Cell: a = 5.514 Å, b = 2.842 Å, c = 5.562 Å, β = 97.90 °
Na ×2 at 0.5000 0.5000 0.0000; neighbours 6 O at 2.36–2.41 Å
Mn ×2 at 0.0000 0.0000 0.5000; neighbours 6 O at 1.93–2.36 Å
O ×4 at 0.1506 0.5000 0.7029; neighbours 3 Mn at 1.93–2.36 Å, 3 Na at 2.36–2.41 Å
Volume 43.2 Å³ per formula unit, formation energy -775 kJ/mol